# Crystal structure (computed, from a machine-learned potential, ±0.04 eV/atom)

### Sr4U2O9
Space group P2_1/c (No. 14), 60 atoms in the conventional cell
Cell: a = 8.533 Å, b = 6.183 Å, c = 19.843 Å, β = 115.03 °
Sr ×4 at 0.1640 0.4991 0.6686; neighbours 6 O at 2.42–2.46 Å
Sr ×4 at 0.5911 0.0491 0.3342; neighbours 8 O at 2.47–3.18 Å
Sr ×4 at 0.2454 0.0497 0.0063; neighbours 8 O at 2.44–3.17 Å
Sr ×4 at 0.9325 0.0534 0.6733; neighbours 8 O at 2.46–3.27 Å
U ×2 at 0.0000 0.0000 0.5000; neighbours 6 O at 2.08–2.32 Å
U ×4 at 0.6652 0.9956 0.1627; neighbours 6 O at 2.07–2.33 Å
U ×2 at 0.5000 0.5000 0.0000; neighbours 6 O at 2.17 Å
O ×4 at 0.1477 0.1699 0.5966; neighbours 1 U at 2.08 Å, 4 Sr at 2.46–2.93 Å
O ×4 at 0.8089 0.1815 0.2568; neighbours 1 U at 2.09 Å, 4 Sr at 2.42–2.98 Å
O ×4 at 0.4984 0.2102 0.9368; neighbours 2 U at 2.18–2.26 Å, 3 Sr at 2.56–3.17 Å
O ×4 at 0.8503 0.4442 0.6235; neighbours 1 U at 2.07 Å, 3 Sr at 2.44–2.59 Å
O ×4 at 0.5273 0.4468 0.2998; neighbours 1 U at 2.09 Å, 3 Sr at 2.46–2.55 Å
O ×4 at 0.2234 0.4582 0.9638; neighbours 2 U at 2.17–2.32 Å, 2 Sr at 2.54–2.64 Å
O ×4 at 0.1041 0.7129 0.5561; neighbours 1 U at 2.08 Å, 4 Sr at 2.46–2.98 Å
O ×4 at 0.7957 0.7179 0.2221; neighbours 1 U at 2.11 Å, 4 Sr at 2.45–3.18 Å
O ×4 at 0.4741 0.7008 0.9057; neighbours 2 U at 2.18–2.33 Å, 3 Sr at 2.57–3.27 Å
Volume 237.2 Å³ per formula unit, formation energy -3.473 eV/atom